Relaxed crystal structures (computed, machine-learned potential, ±5 kJ/mol per atom)

### SrLa2Cl8
Space group I-4 (No. 82), 44 atoms in the conventional cell
Cell: a = 14.074 Å, c = 6.693 Å
Sr ×2 at 0.0000 0.0000 0.5000; neighbours 8 Cl at 2.95–3.05 Å
Sr ×2 at 0.0000 0.5000 0.2500; neighbours 4 Cl at 2.75 Å
La ×8 at 0.3067 0.3658 0.5267; neighbours 7 Cl at 2.73–2.94 Å
Cl ×8 at 0.3327 0.5375 0.7478; neighbours 2 La at 2.86–2.90 Å, 1 Sr at 2.95 Å
Cl ×8 at 0.3218 0.5241 0.2532; neighbours 2 La at 2.87–2.89 Å, 1 Sr at 3.05 Å
Cl ×8 at 0.2404 0.3204 0.9315; neighbours 2 La at 2.78–2.94 Å
Cl ×8 at 0.1158 0.3994 0.5034; neighbours 1 La at 2.73 Å, 1 Sr at 2.75 Å
Volume 331.5 Å³ per formula unit, formation energy -2861 kJ/mol

---

### SrEuPt2
Space group Fm-3m (No. 225), 16 atoms in the conventional cell
Cell: a = 7.208 Å
Sr ×4 at 0.0000 0.0000 0.0000; neighbours 8 Pt at 3.12 Å, 6 Eu at 3.60 Å
Eu ×4 at 0.0000 0.5000 0.0000; neighbours 8 Pt at 3.12 Å, 6 Sr at 3.60 Å
Pt ×8 at 0.2500 0.2500 0.2500; neighbours 4 Sr at 3.12 Å, 4 Eu at 3.12 Å
Volume 93.6 Å³ per formula unit, formation energy -251 kJ/mol

---

### Sc5RuCl9
Space group I4_1/a (No. 88), 240 atoms in the conventional cell, origin choice 2
Cell: a = 11.510 Å, c = 40.920 Å
Sc ×16 at 0.3259 0.7957 0.8441; neighbours 5 Cl at 2.54–2.83 Å
Sc ×16 at 0.9419 0.5675 0.8373; neighbours 3 Cl at 2.59–2.63 Å
Sc ×16 at 0.2406 0.5209 0.8456; neighbours 5 Cl at 2.58–2.67 Å
Sc ×16 at 0.1433 0.7031 0.7880; neighbours 5 Cl at 2.53–2.82 Å
Sc ×16 at 0.3497 0.2998 0.7828; neighbours 6 Cl at 2.39–2.57 Å
Ru ×16 at 0.1212 0.7107 0.8497; neighbours 3 Ru at 2.93 Å
Cl ×16 at 0.3699 0.8135 0.9061; neighbours 3 Sc at 2.59–2.61 Å
Cl ×16 at 0.9525 0.5990 0.7737; neighbours 3 Sc at 2.57–2.63 Å
Cl ×16 at 0.3375 0.8037 0.7807; neighbours 3 Sc at 2.53–2.82 Å
Cl ×16 at 0.2706 0.0139 0.8429; neighbours 3 Sc at 2.58–2.63 Å
Cl ×16 at 0.3496 0.3168 0.8410; neighbours 2 Sc at 2.39–2.67 Å
Cl ×16 at 0.2482 0.4985 0.7826; neighbours 3 Sc at 2.57–2.66 Å
Cl ×16 at 0.4466 0.6112 0.8421; neighbours 3 Sc at 2.54–2.83 Å
Cl ×16 at 0.1623 0.1948 0.7788; neighbours 2 Sc at 2.48–2.53 Å
Cl ×16 at 0.5459 0.3876 0.7797; neighbours 2 Sc at 2.47 Å
Volume 338.8 Å³ per formula unit, formation energy -2991 kJ/mol

---

### RbK2NdCl6
Space group Fm-3m (No. 225), 40 atoms in the conventional cell
Cell: a = 11.426 Å
K ×8 at 0.2500 0.2500 0.7500
Rb ×4 at 0.0000 0.5000 0.0000; neighbours 6 Cl at 3.03 Å
Nd ×4 at 0.5000 0.5000 0.0000; neighbours 6 Cl at 2.69 Å
Cl ×24 at 0.7350 0.5000 0.0000; neighbours 1 Nd at 2.69 Å, 1 Rb at 3.03 Å
Volume 373.0 Å³ per formula unit, formation energy -2220 kJ/mol

---

### Ho5Pd2Bi
Space group I4/mcm (No. 140), 32 atoms in the conventional cell
Cell: a = 7.773 Å, c = 13.212 Å
Ho ×4 at 0.5000 0.5000 0.5000; neighbours 4 Pd at 3.02 Å, 2 Bi at 3.30 Å, 8 Ho at 3.48 Å
Ho ×16 at 0.1547 0.6547 0.1404; neighbours 3 Pd at 2.93 Å, 2 Bi at 3.28 Å, 11 Ho at 3.40–4.16 Å
Bi ×4 at 0.0000 0.0000 0.2500; neighbours 10 Ho at 3.28–3.30 Å
Pd ×8 at 0.6371 0.1371 0.0000; neighbours 8 Ho at 2.93–3.02 Å, 1 Pd at 3.01 Å
Volume 199.6 Å³ per formula unit, formation energy -601 kJ/mol

---

### Rb2KTiF6
Space group I4/mmm (No. 139), 20 atoms in the conventional cell
Cell: a = 6.320 Å, c = 8.772 Å
K ×2 at 0.0000 0.0000 0.5000; neighbours 6 F at 2.47 Å
Rb ×4 at 0.0000 0.5000 0.2500; neighbours 12 F at 3.14–3.17 Å
Ti ×2 at 0.0000 0.0000 0.0000; neighbours 6 F at 1.91–1.99 Å
F ×8 at 0.2775 0.2775 0.5000; neighbours 1 Ti at 1.99 Å, 1 K at 2.48 Å, 4 Rb at 3.14 Å
F ×4 at 0.5000 0.5000 0.2820; neighbours 1 Ti at 1.91 Å, 1 K at 2.47 Å, 4 Rb at 3.17 Å
Volume 175.2 Å³ per formula unit, formation energy -3204 kJ/mol

---

### Sr22Nb10O47
Space group P1 (No. 1), 79 atoms in the conventional cell
Cell: a = 5.829 Å, b = 5.952 Å, c = 39.638 Å, α = 88.01 °, β = 87.02 °, γ = 60.91 °
Sr: neighbours 6 to 10 O at 2.35–3.38 Å
Nb: neighbours 5 to 6 O at 1.79–2.72 Å
O: neighbours 1 to 2 Nb at 1.79–2.72 Å, 2 to 5 Sr at 2.35–3.38 Å
Volume 1200.0 Å³ per formula unit, formation energy -23948 kJ/mol

---

### Mg5Si9
Space group P1 (No. 1), 28 atoms in the conventional cell
Cell: a = 6.929 Å, b = 7.167 Å, c = 12.479 Å, α = 83.10 °, β = 75.61 °, γ = 62.91 °
Mg ×1 at 0.5000 0.0175 0.7307; neighbours 8 Si at 2.83–3.15 Å, 3 Mg at 3.11–3.32 Å
Mg ×1 at 0.1468 0.0403 0.3641; neighbours 6 Si at 2.76–3.11 Å, 4 Mg at 3.17–3.52 Å
Mg ×1 at 0.4888 0.3634 0.5532; neighbours 5 Si at 2.70–3.10 Å, 4 Mg at 2.88–3.22 Å
Mg ×1 at 0.6489 0.5966 0.3805; neighbours 7 Si at 2.61–2.99 Å, 4 Mg at 2.88–3.52 Å
Mg ×1 at 0.0217 0.3769 0.5443; neighbours 6 Si at 2.72–3.02 Å, 4 Mg at 3.17–3.52 Å
Mg ×1 at 0.7583 0.9104 0.4736; neighbours 5 Si at 2.65–2.84 Å, 5 Mg at 3.06–3.52 Å
Mg ×1 at 0.4496 0.8676 0.1193; neighbours 7 Si at 2.69–3.08 Å, 4 Mg at 3.04–3.27 Å
Mg ×1 at 0.8484 0.7797 0.8983; neighbours 8 Si at 2.74–3.10 Å, 3 Mg at 3.27–3.35 Å
Mg ×1 at 0.6436 0.1878 0.1084; neighbours 7 Si at 2.60–2.93 Å, 2 Mg at 3.03–3.12 Å
Mg ×1 at 0.4957 0.5621 0.9541; neighbours 5 Si at 2.67–2.96 Å, 3 Mg at 3.03–3.35 Å
Si ×1 at 0.9146 0.6869 0.1703; neighbours 4 Si at 2.43 Å, 2 Mg at 2.99–3.08 Å
Si ×1 at 0.1497 0.3177 0.9041; neighbours 4 Si at 2.32–2.47 Å, 2 Mg at 2.99–3.01 Å
Si ×1 at 0.7093 0.2081 0.3118; neighbours 3 Si at 2.42–2.48 Å, 5 Mg at 2.72–3.10 Å
Si ×1 at 0.1914 0.7921 0.7000; neighbours 4 Si at 2.39–2.50 Å, 1 Mg at 3.00 Å
Si ×1 at 0.4218 0.5319 0.2477; neighbours 3 Si at 2.36–2.48 Å, 3 Mg at 2.75–2.78 Å
Si ×1 at 0.7728 0.2292 0.7871; neighbours 4 Si at 2.37–2.42 Å, 2 Mg at 2.96–3.15 Å
Si ×1 at 0.1266 0.4379 0.2971; neighbours 3 Si at 2.36–2.53 Å, 3 Mg at 2.82–3.02 Å
Si ×1 at 0.7496 0.5771 0.7505; neighbours 3 Si at 2.39–2.42 Å, 4 Mg at 2.73–2.87 Å
Si ×1 at 0.0215 0.1567 0.1585; neighbours 3 Si at 2.40–2.43 Å, 3 Mg at 2.69–2.82 Å
Si ×1 at 0.9120 0.0560 0.6120; neighbours 2 Si at 2.40 Å, 5 Mg at 2.72–3.11 Å
Si ×1 at 0.0932 0.0224 0.8594; neighbours 4 Si at 2.37–2.50 Å, 2 Mg at 2.86 Å
Si ×1 at 0.1010 0.8685 0.0436; neighbours 3 Si at 2.43 Å, 4 Mg at 2.67–3.10 Å
Si ×1 at 0.5863 0.9556 0.2828; neighbours 2 Si at 2.42–2.43 Å, 5 Mg at 2.61–2.84 Å
Si ×1 at 0.1392 0.4773 0.7286; neighbours 3 Si at 2.35–2.42 Å, 4 Mg at 2.70–3.10 Å
Si ×1 at 0.5068 0.1762 0.9343; neighbours 2 Si at 2.32–2.39 Å, 5 Mg at 2.60–3.08 Å
Si ×1 at 0.8506 0.4749 0.0576; neighbours 3 Si at 2.38–2.43 Å, 4 Mg at 2.77–2.93 Å
Si ×1 at 0.5659 0.6892 0.5994; neighbours 2 Si at 2.39 Å, 5 Mg at 2.65–2.88 Å
Si ×1 at 0.1858 0.6400 0.4287; neighbours 2 Si at 2.41–2.53 Å, 5 Mg at 2.66–2.99 Å
Volume 267.2 Å³ per formula unit, formation energy 175 kJ/mol